## Relaxed crystal structures (calculated, ±1.2 kcal/mol per atom)

### Ac3I
Space group I4/mmm (No. 139), 8 atoms in the conventional cell
Cell: a = 5.259 Å, c = 11.502 Å
Ac ×4 at 0.5000 0.0000 0.7500
Ac ×2 at 0.0000 0.0000 0.5000
I ×2 at 0.0000 0.0000 0.0000
Volume 159.1 Å³ per formula unit, formation energy -13 kcal/mol

---

### SmOs2Si2
Space group I4/mmm (No. 139), 10 atoms in the conventional cell
Cell: a = 4.160 Å, c = 9.705 Å
Sm ×2 at 0.5000 0.5000 0.5000
Si ×4 at 0.0000 0.0000 0.3706
Os ×4 at 0.5000 0.0000 0.2500
Volume 84.0 Å³ per formula unit, formation energy -80 kcal/mol
Same arrangement of atoms: DyRh2Si2, CeNi2Ge2, HoRh2Ge2, TmRu2Si2

---

### CeFe2P2
Space group I4/mmm (No. 139), 10 atoms in the conventional cell
Cell: a = 3.836 Å, c = 10.179 Å
Ce ×2 at 0.0000 0.0000 0.0000
Fe ×4 at 0.5000 0.0000 0.7500
P ×4 at 0.0000 0.0000 0.6402
Volume 74.9 Å³ per formula unit, formation energy -116 kcal/mol
Same arrangement of atoms: TbCo2B2

---

### Na3VO3
Space group P-1 (No. 2), 14 atoms in the conventional cell
Cell: a = 5.761 Å, b = 5.852 Å, c = 6.371 Å, α = 64.30 °, β = 89.74 °, γ = 87.01 °
Na ×2 at 0.0600 0.7656 0.4481
Na ×2 at 0.1415 0.7720 0.9857
Na ×2 at 0.4268 0.2731 0.7437
V ×2 at 0.6234 0.8116 0.6923
O ×2 at 0.2400 0.1094 0.0952
O ×2 at 0.2545 0.4708 0.3460
O ×2 at 0.3034 0.9343 0.6297
Volume 96.6 Å³ per formula unit, formation energy -311 kcal/mol

---

### BiReO5
Space group P-1 (No. 2), 28 atoms in the conventional cell
Cell: a = 4.288 Å, b = 7.732 Å, c = 14.508 Å, α = 89.68 °, β = 89.55 °, γ = 76.17 °
Re ×2 at 0.6710 0.1375 0.3628
Re ×2 at 0.3357 0.3638 0.8620
Bi ×2 at 0.2987 0.8895 0.9238
Bi ×2 at 0.2963 0.3899 0.5765
O ×2 at 0.0388 0.5551 0.8770
O ×2 at 0.4127 0.6684 0.0418
O ×2 at 0.1731 0.1791 0.8486
O ×2 at 0.2302 0.5551 0.4597
O ×2 at 0.5534 0.3885 0.7650
O ×2 at 0.5447 0.8875 0.7339
O ×2 at 0.4171 0.1700 0.4591
O ×2 at 0.9671 0.9461 0.3781
O ×2 at 0.7716 0.9458 0.9594
O ×2 at 0.8344 0.3222 0.3485
Volume 116.8 Å³ per formula unit, formation energy -233 kcal/mol

---

### Li4Co3Cr3Ti2O16
Space group P1 (No. 1), 28 atoms in the conventional cell
Cell: a = 5.633 Å, b = 5.686 Å, c = 9.291 Å, α = 88.77 °, β = 89.13 °, γ = 60.31 °
Li ×1 at 0.6708 0.6586 0.8921
Li ×1 at 0.9970 0.9966 0.9929
Li ×1 at 0.0030 0.0019 0.4964
Li ×1 at 0.3286 0.3303 0.3955
Ti ×1 at 0.6780 0.6679 0.4989
Ti ×1 at 0.3310 0.3404 0.9958
Cr ×1 at 0.3463 0.8171 0.2220
Cr ×1 at 0.8270 0.3443 0.2131
Cr ×1 at 0.1893 0.1639 0.7209
Co ×1 at 0.8254 0.8332 0.2136
Co ×1 at 0.1701 0.6610 0.7134
Co ×1 at 0.6566 0.1704 0.7127
O ×1 at 0.3362 0.8349 0.5981
O ×1 at 0.5062 0.5239 0.3431
O ×1 at 0.6530 0.6844 0.1040
O ×1 at 0.0016 0.9931 0.3071
O ×1 at 0.9997 0.9998 0.8038
O ×1 at 0.8382 0.3291 0.5985
O ×1 at 0.5181 0.9630 0.3392
O ×1 at 0.9590 0.5247 0.3382
O ×1 at 0.1661 0.1626 0.0952
O ×1 at 0.8339 0.8388 0.5998
O ×1 at 0.0402 0.4793 0.8393
O ×1 at 0.4849 0.0297 0.8420
O ×1 at 0.3266 0.3406 0.6056
O ×1 at 0.1637 0.6673 0.0981
O ×1 at 0.4823 0.4764 0.8322
O ×1 at 0.6669 0.1672 0.0962
Volume 258.4 Å³ per formula unit, formation energy -1431 kcal/mol

---

### Li3OsN2
Space group P2_1/c (No. 14), 24 atoms in the conventional cell
Cell: a = 6.450 Å, b = 7.454 Å, c = 9.030 Å, β = 125.25 °
Li ×4 at 0.2290 0.0154 0.5527
Li ×4 at 0.0056 0.3399 0.3360
Li ×4 at 0.6654 0.3538 0.4169
Os ×4 at 0.2192 0.1625 0.2122
N ×4 at 0.0178 0.7929 0.4732
N ×4 at 0.5663 0.5376 0.0785
Volume 88.6 Å³ per formula unit, formation energy -1 kcal/mol

---

### Cs2Au2Se3
Space group C2/c (No. 15), 28 atoms in the conventional cell
Cell: a = 9.726 Å, b = 13.316 Å, c = 7.074 Å, β = 90.21 °
Cs ×8 at 0.7329 0.3933 0.1379
Au ×8 at 0.9366 0.7065 0.0438
Se ×8 at 0.8916 0.1544 0.3332
Se ×4 at 0.0000 0.4293 0.7500
Volume 229.0 Å³ per formula unit, formation energy -116 kcal/mol

---

## Relaxed crystal structures (±0.07 eV/atom)

### AlFe2S4
Space group Imma (No. 74), 28 atoms in the conventional cell
Cell: a = 6.880 Å, b = 6.998 Å, c = 9.600 Å
Al ×4 at 0.5000 0.5000 0.0000; neighbours 6 S at 2.37–2.41 Å
Fe ×4 at 0.7500 0.7500 0.7500; neighbours 6 S at 2.32 Å
Fe ×4 at 0.0000 0.5000 0.0000; neighbours 6 S at 2.44–2.50 Å
S ×8 at 0.5000 0.5249 0.7540; neighbours 3 Fe at 2.33–2.44 Å, 1 Al at 2.37 Å
S ×8 at 0.2601 0.2500 0.0081; neighbours 3 Fe at 2.32–2.50 Å, 2 Al at 2.41 Å
Volume 115.6 Å³ per formula unit, formation energy -0.668 eV/atom

### GdThN2
Space group R-3m (No. 166), 12 atoms in the conventional cell
Cell: a = 3.579 Å, c = 17.439 Å
Gd ×3 at 0.0000 0.0000 0.5000; neighbours 6 N at 2.53 Å
Th ×3 at 0.6667 0.3333 0.3333; neighbours 6 N at 2.53 Å
N ×6 at 0.3333 0.6667 0.4167; neighbours 3 Th at 2.53 Å, 3 Gd at 2.53 Å
Volume 64.5 Å³ per formula unit, formation energy -1.717 eV/atom

### Yb2Nd2O5
Space group Pmm2 (No. 25), 9 atoms in the conventional cell
Cell: a = 4.136 Å, b = 9.093 Å, c = 4.016 Å
Yb ×1 at 0.5000 0.0000 0.9743; neighbours 8 O at 2.40–2.44 Å
Yb ×1 at 0.5000 0.5000 0.9172; neighbours 2 O at 2.19 Å
Nd ×2 at 0.0000 0.2491 0.4789; neighbours 5 O at 2.21–2.51 Å
O ×2 at 0.5000 0.1483 0.4813; neighbours 2 Nd at 2.26 Å, 2 Yb at 2.40–2.44 Å
O ×1 at 0.0000 0.5000 0.7379; neighbours 2 Yb at 2.19 Å, 2 Nd at 2.51 Å
O ×2 at 0.0000 0.1434 0.9752; neighbours 2 Nd at 2.21–2.24 Å, 2 Yb at 2.44 Å
Volume 151.0 Å³ per formula unit, formation energy -3.131 eV/atom

### TiCl3
Space group C2/c (No. 15), 32 atoms in the conventional cell
Cell: a = 6.065 Å, b = 10.761 Å, c = 11.607 Å, β = 90.53 °
Ti ×4 at 0.5000 0.5067 0.7500; neighbours 6 Cl at 2.37–2.49 Å
Ti ×4 at 0.5000 0.8272 0.7500; neighbours 6 Cl at 2.37–2.49 Å
Cl ×8 at 0.1488 0.8330 0.1288; neighbours 2 Ti at 2.41 Å
Cl ×8 at 0.1806 0.5098 0.1321; neighbours 2 Ti at 2.37–2.49 Å
Cl ×8 at 0.3190 0.6564 0.3680; neighbours 2 Ti at 2.37–2.49 Å
Volume 94.7 Å³ per formula unit, formation energy -1.871 eV/atom

### Na3EuTi2Nb2O12
Space group P1 (No. 1), 20 atoms in the conventional cell
Cell: a = 5.407 Å, b = 5.490 Å, c = 7.693 Å, α = 90.00 °, β = 89.94 °, γ = 89.76 °
Na ×1 at 0.4927 0.5129 0.2516; neighbours 9 O at 2.28–2.95 Å
Na ×1 at 0.0029 0.0016 0.2486; neighbours 10 O at 2.34–3.04 Å
Na ×1 at 0.4890 0.4607 0.7493; neighbours 9 O at 2.39–3.03 Å
Eu ×1 at 0.0058 0.9500 0.7495; neighbours 10 O at 2.33–3.17 Å
Ti ×1 at 0.5027 0.9811 0.9920; neighbours 6 O at 1.83–2.10 Å
Ti ×1 at 0.9851 0.4801 0.5022; neighbours 6 O at 1.80–2.16 Å
Nb ×1 at 0.4994 0.9880 0.4891; neighbours 6 O at 1.88–2.09 Å
Nb ×1 at 0.9890 0.4812 0.0123; neighbours 6 O at 1.84–2.17 Å
O ×1 at 0.8019 0.8083 0.0178; neighbours 1 Ti at 1.88 Å, 1 Nb at 2.06 Å, 2 Na at 2.34–2.95 Å, 1 Eu at 2.47 Å
O ×1 at 0.7107 0.3026 0.4653; neighbours 1 Ti at 1.80 Å, 1 Nb at 2.08 Å, 3 Na at 2.33–2.82 Å
O ×1 at 0.2042 0.2139 0.5417; neighbours 1 Ti at 1.90 Å, 1 Nb at 2.06 Å, 1 Eu at 2.41 Å, 2 Na at 2.60–2.76 Å
O ×1 at 0.2880 0.7307 0.9515; neighbours 1 Ti at 1.83 Å, 1 Nb at 2.17 Å, 2 Na at 2.40–2.82 Å, 1 Eu at 2.49 Å
O ×1 at 0.2052 0.2114 0.9586; neighbours 1 Nb at 1.93 Å, 1 Ti at 2.06 Å, 1 Eu at 2.41 Å, 2 Na at 2.61–2.74 Å
O ×1 at 0.2865 0.7292 0.5491; neighbours 1 Nb at 1.89 Å, 1 Ti at 2.16 Å, 2 Na at 2.39–2.81 Å, 1 Eu at 2.48 Å
O ×1 at 0.8044 0.8069 0.4814; neighbours 1 Nb at 1.92 Å, 1 Ti at 2.05 Å, 2 Na at 2.35–2.93 Å, 1 Eu at 2.46 Å
O ×1 at 0.7065 0.2988 0.0385; neighbours 1 Nb at 1.84 Å, 1 Ti at 2.10 Å, 3 Na at 2.32–2.80 Å
O ×1 at 0.4412 0.9818 0.2481; neighbours 1 Nb at 1.88 Å, 1 Ti at 2.00 Å, 4 Na at 2.37–3.04 Å
O ×1 at 0.0702 0.5052 0.2524; neighbours 1 Nb at 1.90 Å, 1 Ti at 1.98 Å, 3 Na at 2.28–2.79 Å
O ×1 at 0.5825 0.0331 0.7522; neighbours 1 Ti at 1.92 Å, 1 Nb at 2.09 Å, 2 Eu at 2.33–3.15 Å, 1 Na at 2.40 Å
O ×1 at 0.9321 0.5224 0.7489; neighbours 1 Ti at 1.93 Å, 1 Nb at 2.06 Å, 2 Eu at 2.38–3.17 Å, 2 Na at 2.42–3.03 Å
Volume 228.4 Å³ per formula unit, formation energy -2.968 eV/atom

### LiPrSn2
Space group Cmcm (No. 63), 16 atoms in the conventional cell
Cell: a = 4.461 Å, b = 18.943 Å, c = 4.435 Å
Li ×4 at 0.5000 0.3255 0.2500; neighbours 5 Sn at 2.48–2.64 Å, 4 Pr at 3.40 Å
Pr ×4 at 0.5000 0.1067 0.2500; neighbours 10 Sn at 3.36–3.62 Å, 4 Li at 3.40 Å, 6 Pr at 4.43–4.61 Å
Sn ×4 at 0.5000 0.4562 0.2500; neighbours 1 Li at 2.48 Å, 2 Sn at 2.77 Å, 6 Pr at 3.36–3.62 Å
Sn ×4 at 0.0000 0.2505 0.2500; neighbours 4 Li at 2.64 Å, 4 Sn at 3.15 Å, 4 Pr at 3.50–3.52 Å
Volume 93.7 Å³ per formula unit, formation energy -0.696 eV/atom